Crystal structures of MgMn4Fe2O12 (calculated, ±12 kJ/mol)

1) P1, 201.7 Å³ per formula unit, energy above the lowest 21.8 kJ/mol
   Mg: 6 O at 2.09–2.14 Å
   Mn: 6 O at 1.86–1.97 Å
   Fe: 6 O at 1.92–2.22 Å
   O: 2 Mn at 1.86–1.97 Å, 1 Fe at 1.92–2.22 Å, 0 to 1 Mg at 2.09–2.14 Å

2) Cm, 196.2 Å³ per formula unit, energy above the lowest 0.0 kJ/mol
   Mg: 6 O at 2.07–2.15 Å
   Mn: 6 O at 1.87–1.97 Å
   Fe: 6 O at 1.90–2.26 Å
   O: 2 Mn at 1.87–1.97 Å, 1 Fe at 1.90–2.26 Å, 0 to 1 Mg at 2.07–2.15 Å

* * *

Crystal structures of Mn4FeS5 (±6 kJ/mol)

1) R-3m, 172.2 Å³ per formula unit, relative energy 0.0 kJ/mol
   Mn: 6 S at 2.59 Å
   Mn: 6 S at 2.59 Å
   Fe: 6 S at 2.54 Å
   S: 3 Fe at 2.54 Å, 3 Mn at 2.59 Å
   S: 6 Mn at 2.59 Å
   S: 6 Mn at 2.59 Å

2) C2/m, 172.2 Å³ per formula unit, relative energy 0.4 kJ/mol
   Mn: 6 S at 2.58–2.61 Å
   Mn: 6 S at 2.57–2.60 Å
   Fe: 6 S at 2.55 Å
   S: 6 Mn at 2.59 Å
   S: 2 Fe at 2.55 Å, 4 Mn at 2.57–2.60 Å
   S: 1 Fe at 2.56 Å, 5 Mn at 2.58–2.61 Å

* * *

Crystal structures of Mn5FeO12 (±12 kJ/mol)

a) C2/c, 192.0 Å³ per formula unit, relative energy 16.7 kJ/mol; a = 8.001 Å, b = 8.001 Å, c = 12.629 Å, β = 108.2 °
   Mn: 6 O at 1.90 Å
   Fe: 6 O at 1.88 Å
   O: 0 to 1 Fe at 1.88 Å, 2 to 3 Mn at 1.90 Å
b) C2/m, 190.0 Å³ per formula unit, relative energy 0.0 kJ/mol; a = 4.923 Å, b = 8.559 Å, c = 9.020 Å, β = 90.2 °
   Mn: 6 O at 1.90 Å
   Fe: 6 O at 1.89 Å
   O: 0 to 1 Fe at 1.89 Å, 2 to 3 Mn at 1.90 Å

* * *

Crystal structures of Mn2FeP3O12 (±3 kcal/mol)

1) Pm, 200.6 Å³ per formula unit, energy above the lowest 0.0 kcal/mol; a = 10.739 Å, b = 5.829 Å, c = 13.577 Å, β = 109.3 °
   Mn: 6 O at 1.85–2.27 Å
   Fe: 6 O at 1.89–2.15 Å
   P: 4 O at 1.50–1.56 Å
   O: 1 P at 1.50–1.56 Å, 0 to 1 Fe at 1.89–2.15 Å, 0 to 2 Mn at 1.85–2.27 Å
2) C2/c, 209.4 Å³ per formula unit, energy above the lowest 25.1 kcal/mol; a = 14.008 Å, b = 8.461 Å, c = 8.551 Å, β = 124.3 °
   Mn: 6 O at 1.85–2.28 Å
   Fe: 6 O at 1.97–2.15 Å
   P: 4 O at 1.49–1.57 Å
   O: 1 P at 1.49–1.57 Å, 1 Mn at 1.85–2.28 Å, 0 to 1 Fe at 1.97–2.15 Å

* * *

Crystal structures of Mn2FeO4 (±7 meV/atom)

1) C2/c, 77.0 Å³ per formula unit, energy above the lowest 0 meV/atom; a = 8.331 Å, b = 8.346 Å, c = 6.039 Å, β = 132.9 °
   Mn (0.000, 0.119, 0.750): 4 O at 2.02–2.04 Å
   Mn (0.750, 0.750, 0.500): 6 O at 1.92–2.21 Å
   Fe (0.000, 0.500, 0.000): 6 O at 2.00–2.05 Å
   O (0.018, 0.738, 0.998): 3 Mn at 1.92–2.21 Å, 1 Fe at 2.00 Å
   O (0.776, 0.516, 0.538): 2 Mn at 1.96–2.04 Å, 2 Fe at 2.03–2.05 Å

2) C2/c, 76.0 Å³ per formula unit, energy above the lowest 37 meV/atom; a = 8.324 Å, b = 8.354 Å, c = 5.991 Å, β = 133.2 °
   Mn (0.000, 0.000, 0.000): 6 O at 2.10–2.15 Å
   Mn (0.750, 0.750, 0.500): 6 O at 1.94–2.23 Å
   Fe (0.000, 0.615, 0.250): 4 O at 1.90 Å
   O (0.020, 0.747, 0.010): 1 Fe at 1.91 Å, 3 Mn at 1.95–2.23 Å
   O (0.752, 0.982, 0.508): 1 Fe at 1.90 Å, 3 Mn at 1.94–2.15 Å

* * *

Crystal structures of NaFePO4 (±1.1 kcal/mol)

A) Pnma, 76.2 Å³ per formula unit, energy above the lowest 0.0 kcal/mol; a = 8.939 Å, b = 6.810 Å, c = 5.008 Å
   Na (0.350, 0.750, 0.972): 10 O at 2.30–2.97 Å
   Fe (0.000, 0.500, 0.000): 6 O at 1.99–2.34 Å
   P (0.176, 0.750, 0.467): 4 O at 1.53–1.55 Å
   O (0.116, 0.750, 0.756): 1 P at 1.54 Å, 2 Fe at 2.34 Å, 2 Na at 2.36–2.64 Å
   O (0.349, 0.750, 0.456): 1 P at 1.55 Å, 2 Fe at 2.18 Å, 2 Na at 2.43–2.58 Å
   O (0.879, 0.433, 0.679): 1 P at 1.53 Å, 1 Fe at 1.99 Å, 3 Na at 2.30–2.97 Å

B) Pnma, 80.3 Å³ per formula unit, energy above the lowest 8.2 kcal/mol; a = 10.124 Å, b = 6.232 Å, c = 5.088 Å
   Na (0.000, 0.000, 0.500): 6 O at 2.26–2.56 Å
   Fe (0.660, 0.750, 0.493): 4 O at 2.01–2.06 Å
   P (0.185, 0.250, 0.015): 4 O at 1.53–1.56 Å
   O (0.332, 0.250, 0.102): 1 P at 1.56 Å, 1 Fe at 2.06 Å, 2 Na at 2.37 Å
   O (0.170, 0.250, 0.714): 1 P at 1.54 Å, 1 Fe at 2.02 Å, 2 Na at 2.56 Å
   O (0.117, 0.049, 0.126): 1 P at 1.53 Å, 1 Fe at 2.01 Å, 1 Na at 2.26 Å

C) Pnma, 78.8 Å³ per formula unit, energy above the lowest 1.1 kcal/mol; a = 10.337 Å, b = 6.179 Å, c = 4.933 Å
   Na (0.000, 0.500, 0.500): 6 O at 2.29–2.42 Å
   Fe (0.286, 0.250, 0.516): 6 O at 2.07–2.31 Å
   P (0.108, 0.250, 0.059): 4 O at 1.52–1.55 Å
   O (0.888, 0.750, 0.249): 1 P at 1.52 Å, 1 Fe at 2.13 Å, 2 Na at 2.29 Å
   O (0.322, 0.947, 0.688): 1 P at 1.55 Å, 2 Fe at 2.09–2.31 Å, 1 Na at 2.42 Å
   O (0.967, 0.250, 0.163): 1 P at 1.54 Å, 1 Fe at 2.07 Å, 2 Na at 2.30 Å

D) Cmcm, 76.2 Å³ per formula unit, energy above the lowest 1.1 kcal/mol; a = 5.374 Å, b = 8.373 Å, c = 6.775 Å
   Na (0.500, 0.814, 0.250): 10 O at 2.26–2.98 Å
   Fe (0.000, 0.000, 0.500): 6 O at 1.99–2.26 Å
   P (0.500, 0.837, 0.750): 4 O at 1.52–1.55 Å
   O (0.265, 0.945, 0.750): 1 P at 1.55 Å, 2 Fe at 2.26 Å, 2 Na at 2.38–2.60 Å
   O (0.500, 0.731, 0.567): 1 P at 1.52 Å, 1 Fe at 1.99 Å, 3 Na at 2.26–2.98 Å